Crystal structure (computed, from a machine-learned potential, ±3 kJ/mol per atom)

### HfZrSiS2O12
Space group P1 (No. 1), 102 atoms in the conventional cell
Cell: a = 8.906 Å, b = 8.909 Å, c = 22.751 Å, α = 90.02 °, β = 90.05 °, γ = 119.97 °
Hf: neighbours 6 O at 1.90–2.23 Å
Zr: neighbours 6 O at 1.90–2.26 Å
Si: neighbours 4 O at 1.60–1.63 Å
S: neighbours 4 O at 1.45–1.47 Å
O: neighbours 0 to 1 S at 1.45–1.47 Å, 0 to 1 Zr at 1.90–2.26 Å, 0 to 1 Si at 1.60–1.63 Å, 0 to 1 Hf at 1.90–2.23 Å
Volume 260.6 Å³ per formula unit, formation energy -4269 kJ/mol

Crystal structure (±0.05 eV per atom)

Mo2H12C4N2O15
Space group P1 (No. 1), 70 atoms in the conventional cell
Cell: a = 6.769 Å, b = 7.529 Å, c = 15.485 Å, α = 90.04 °, β = 90.21 °, γ = 94.76 °
Mo: neighbours 6 O at 1.68–2.36 Å
H: neighbours 0 to 1 O at 0.97–1.03 Å, 0 to 1 H at 0.74 Å, 0 to 1 C at 1.09 Å
C: neighbours 1 to 2 O at 1.22–1.42 Å, 1 C at 1.51 Å, 0 to 2 H at 1.09 Å
O: neighbours 0 to 2 H at 0.97–1.03 Å, 0 to 1 C at 1.22–1.42 Å, 0 to 2 Mo at 1.68–2.36 Å, 0 to 1 O at 1.45–1.48 Å
Volume 393.2 Å³ per formula unit, formation energy -20.48 eV per formula unit